## Li3B2SbO6 polymorphs (computed, from a machine-learned potential, ±8 kJ/mol)

a) P-1, 133.5 Å³ per formula unit, energy above the lowest 0.0 kJ/mol
   Li: 4 O at 1.87–2.16 Å
   B: 3 O at 1.32–1.46 Å
   Sb: 3 O at 1.97–2.00 Å
   O: 1 B at 1.32–1.46 Å, 1 to 3 Li at 1.87–2.16 Å, 0 to 1 Sb at 1.97–2.00 Å

b) P2_1/c, 120.7 Å³ per formula unit, energy above the lowest 28.5 kJ/mol
   Li: 4 to 5 O at 1.86–2.21 Å
   B: 3 O at 1.35–1.41 Å, 0 to 1 Sb at 2.66 Å
   Sb: 5 O at 2.02–2.34 Å, 1 B at 2.66 Å
   O: 1 B at 1.35–1.41 Å, 1 to 4 Li at 1.86–2.21 Å, 0 to 1 Sb at 2.02–2.34 Å

c) P2_1/c, 129.9 Å³ per formula unit, energy above the lowest 5.9 kJ/mol
   Li: 4 to 5 O at 1.87–2.25 Å
   B: 3 O at 1.34–1.45 Å, 0 to 1 Sb at 2.60 Å
   Sb: 4 O at 1.97–2.30 Å, 1 B at 2.60 Å
   O: 1 B at 1.34–1.45 Å, 1 to 4 Li at 1.87–2.25 Å, 0 to 1 Sb at 1.97–2.30 Å


## Relaxed crystal structures (±5 kJ/mol per atom)

BaFe4Sb12
Space group Im-3 (No. 204), 34 atoms in the conventional cell
Cell: a = 9.155 Å
Ba ×2 at 0.5000 0.5000 0.5000; neighbours 12 Sb at 3.44 Å, 8 Fe at 3.96 Å
Fe ×8 at 0.7500 0.2500 0.7500; neighbours 6 Sb at 2.56 Å, 2 Ba at 3.96 Å
Sb ×24 at 0.1615 0.6604 0.0000; neighbours 2 Fe at 2.56 Å, 2 Sb at 2.94–2.96 Å, 1 Ba at 3.44 Å
Volume 383.6 Å³ per formula unit, formation energy -385 kJ/mol
Same arrangement of atoms: CeFe4As12, NdRu4P12, LaFe4As12, YbFe4P12

---

Na3MgZrP3O12
Space group Cc (No. 9), 240 atoms in the conventional cell
Cell: a = 15.424 Å, b = 8.887 Å, c = 21.928 Å, β = 90.46 °
Na ×4 at 0.5196 0.4564 0.5072; neighbours 6 O at 2.28–2.85 Å
Na ×4 at 0.6686 0.0065 0.1723; neighbours 6 O at 2.34–2.63 Å
Na ×4 at 0.8380 0.5030 0.8400; neighbours 6 O at 2.36–2.63 Å
Na ×4 at 0.8137 0.1758 0.7603; neighbours 7 O at 2.34–2.95 Å
Na ×4 at 0.5043 0.1405 0.7516; neighbours 8 O at 2.37–2.83 Å
Na ×4 at 0.8502 0.1846 0.4320; neighbours 6 O at 2.31–2.76 Å
Na ×4 at 0.6716 0.6389 0.4177; neighbours 8 O at 2.33–2.89 Å
Na ×4 at 0.5120 0.1977 0.0871; neighbours 8 O at 2.31–3.03 Å
Na ×4 at 0.8391 0.1425 0.0850; neighbours 8 O at 2.41–2.85 Å
Mg ×4 at 0.5017 0.4962 0.6480; neighbours 6 O at 1.97–2.17 Å
Mg ×4 at 0.6624 0.0063 0.3130; neighbours 6 O at 1.95–2.14 Å
Mg ×4 at 0.8325 0.4980 0.9814; neighbours 6 O at 1.98–2.15 Å
Zr ×4 at 0.5030 0.4965 0.3512; neighbours 6 O at 1.99–2.13 Å
Zr ×4 at 0.6653 0.9933 0.0186; neighbours 6 O at 1.99–2.15 Å
Zr ×4 at 0.8296 0.4971 0.6858; neighbours 6 O at 2.00–2.15 Å
P ×4 at 0.8503 0.8528 0.7455; neighbours 4 O at 1.51–1.57 Å
P ×4 at 0.6469 0.3514 0.7530; neighbours 4 O at 1.49–1.56 Å
P ×4 at 0.5018 0.7964 0.7434; neighbours 4 O at 1.50–1.57 Å
P ×4 at 0.5159 0.8557 0.4119; neighbours 4 O at 1.50–1.57 Å
P ×4 at 0.8141 0.8514 0.4142; neighbours 4 O at 1.51–1.57 Å
P ×4 at 0.6684 0.2949 0.4140; neighbours 4 O at 1.49–1.56 Å
P ×4 at 0.6829 0.3601 0.0759; neighbours 4 O at 1.50–1.57 Å
P ×4 at 0.9788 0.3583 0.0876; neighbours 4 O at 1.50–1.56 Å
P ×4 at 0.8333 0.8019 0.0816; neighbours 4 O at 1.51–1.56 Å
O ×4 at 0.8912 0.9063 0.6870; neighbours 1 P at 1.51 Å, 1 Mg at 2.07 Å, 1 Na at 2.41 Å
O ×4 at 0.5848 0.4017 0.7046; neighbours 1 P at 1.49 Å, 1 Mg at 1.97 Å, 1 Na at 2.83 Å
O ×4 at 0.5022 0.7083 0.6849; neighbours 1 P at 1.50 Å, 1 Mg at 2.05 Å, 1 Na at 2.31 Å
O ×4 at 0.6136 0.5962 0.3163; neighbours 1 P at 1.55 Å, 1 Zr at 2.07 Å, 1 Na at 2.42 Å
O ×4 at 0.9131 0.1114 0.3001; neighbours 1 P at 1.57 Å, 1 Zr at 2.05 Å, 1 Na at 2.83 Å
O ×4 at 0.9977 0.8152 0.2980; neighbours 1 P at 1.56 Å, 1 Zr at 1.99 Å, 1 Na at 2.95 Å
O ×4 at 0.5549 0.9070 0.3528; neighbours 1 P at 1.50 Å, 1 Mg at 2.08 Å, 1 Na at 2.39 Å
O ×4 at 0.7586 0.8873 0.3590; neighbours 1 P at 1.51 Å, 1 Mg at 2.08 Å, 2 Na at 2.40–2.89 Å
O ×4 at 0.6687 0.1909 0.3609; neighbours 1 P at 1.49 Å, 1 Mg at 1.95 Å
O ×4 at 0.7725 0.0765 0.9723; neighbours 1 P at 1.57 Å, 1 Zr at 2.08 Å, 2 Na at 2.73–2.76 Å
O ×4 at 0.5787 0.1082 0.9661; neighbours 1 P at 1.56 Å, 1 Zr at 2.03 Å, 2 Na at 2.87–2.96 Å
O ×4 at 0.6613 0.7979 0.9742; neighbours 1 P at 1.56 Å, 1 Zr at 1.99 Å
O ×4 at 0.7201 0.4114 0.0162; neighbours 1 P at 1.50 Å, 1 Mg at 2.05 Å, 1 Na at 2.33 Å
O ×4 at 0.9141 0.3968 0.0384; neighbours 1 P at 1.50 Å, 1 Mg at 1.98 Å, 1 Na at 2.74 Å
O ×4 at 0.8348 0.7024 0.0261; neighbours 1 P at 1.51 Å, 1 Mg at 2.06 Å, 2 Na at 2.31–3.03 Å
O ×4 at 0.9444 0.5801 0.6496; neighbours 1 P at 1.56 Å, 1 Zr at 2.08 Å, 2 Na at 2.47–3.01 Å
O ×4 at 0.7474 0.6011 0.6288; neighbours 1 P at 1.56 Å, 1 Zr at 2.00 Å, 1 Na at 2.85 Å
O ×4 at 0.8296 0.2963 0.6401; neighbours 1 P at 1.55 Å, 1 Zr at 2.05 Å, 1 Na at 2.86 Å
O ×4 at 0.9930 0.8095 0.5902; neighbours 1 P at 1.51 Å, 1 Mg at 2.09 Å, 2 Na at 2.28–2.41 Å
O ×4 at 0.5931 0.5784 0.5862; neighbours 1 P at 1.51 Å, 1 Mg at 2.09 Å, 2 Na at 2.33–2.35 Å
O ×4 at 0.9132 0.0967 0.5821; neighbours 1 P at 1.53 Å, 1 Mg at 2.17 Å, 3 Na at 2.38–2.64 Å
O ×4 at 0.5093 0.6798 0.4139; neighbours 1 P at 1.57 Å, 1 Zr at 2.13 Å, 3 Na at 2.49–2.85 Å
O ×4 at 0.9036 0.9310 0.4105; neighbours 1 P at 1.55 Å, 1 Zr at 2.10 Å, 2 Na at 2.45–2.77 Å
O ×4 at 0.5880 0.4006 0.4150; neighbours 1 P at 1.56 Å, 1 Zr at 2.09 Å, 2 Na at 2.34–2.48 Å
O ×4 at 0.6577 0.8192 0.2519; neighbours 1 P at 1.52 Å, 1 Mg at 2.14 Å, 3 Na at 2.39–2.42 Å
O ×4 at 0.7636 0.0718 0.2540; neighbours 1 P at 1.51 Å, 1 Mg at 2.12 Å, 2 Na at 2.34–2.38 Å
O ×4 at 0.5764 0.0945 0.2484; neighbours 1 P at 1.51 Å, 1 Mg at 2.09 Å, 2 Na at 2.34–2.37 Å
O ×4 at 0.6782 0.1843 0.0780; neighbours 1 P at 1.57 Å, 1 Zr at 2.15 Å, 3 Na at 2.51–2.61 Å
O ×4 at 0.5657 0.9446 0.0794; neighbours 1 P at 1.56 Å, 1 Zr at 2.09 Å, 2 Na at 2.40–2.63 Å
O ×4 at 0.7523 0.9057 0.0838; neighbours 1 P at 1.56 Å, 1 Zr at 2.10 Å, 2 Na at 2.49 Å
O ×4 at 0.8235 0.3168 0.9205; neighbours 1 P at 1.51 Å, 1 Mg at 2.10 Å, 2 Na at 2.38–2.43 Å
O ×4 at 0.9260 0.5832 0.9222; neighbours 1 P at 1.51 Å, 1 Mg at 2.09 Å, 2 Na at 2.36–2.38 Å
O ×4 at 0.7496 0.6081 0.9162; neighbours 1 P at 1.52 Å, 1 Mg at 2.15 Å, 3 Na at 2.36–2.50 Å
O ×4 at 0.8437 0.6785 0.7470; neighbours 1 P at 1.55 Å, 1 Zr at 2.11 Å, 2 Na at 2.50–2.57 Å
O ×4 at 0.7394 0.4195 0.7475; neighbours 1 P at 1.56 Å, 1 Zr at 2.07 Å, 2 Na at 2.47–2.63 Å
O ×4 at 0.9148 0.3869 0.7495; neighbours 1 P at 1.57 Å, 1 Zr at 2.15 Å, 3 Na at 2.45–2.64 Å
Volume 250.5 Å³ per formula unit, formation energy -5516 kJ/mol


## Relaxed crystal structures (±1.2 kcal/mol per atom)

BaSb2
Space group C2/m (No. 12), 6 atoms in the conventional cell
Cell: a = 9.855 Å, b = 4.299 Å, c = 5.069 Å, β = 101.73 °
Ba ×2 at 0.5000 0.5000 0.5000
Sb ×4 at 0.1554 0.5000 0.0650
Volume 105.1 Å³ per formula unit, formation energy -53 kcal/mol

Ba5Sb4
Space group Pnma (No. 62), 36 atoms in the conventional cell
Cell: a = 8.989 Å, b = 17.707 Å, c = 9.028 Å
Ba ×8 at 0.4236 0.3969 0.6667
Ba ×8 at 0.4144 0.6046 0.8367
Ba ×4 at 0.2536 0.2500 0.0010
Sb ×8 at 0.7474 0.9484 0.9967
Sb ×4 at 0.3678 0.2500 0.3884
Sb ×4 at 0.1404 0.2500 0.6157
Volume 359.3 Å³ per formula unit, formation energy -263 kcal/mol

Ba3Sb2
Space group P-3m1 (No. 164), 5 atoms in the conventional cell
Cell: a = 5.844 Å, c = 7.291 Å
Ba ×1 at 0.0000 0.0000 0.0000
Ba ×2 at 0.6667 0.3333 0.3060
Sb ×2 at 0.6667 0.3333 0.7895
Volume 215.7 Å³ per formula unit, formation energy -142 kcal/mol
Same arrangement of atoms: Ba3Bi2

Ba3Sb2Se7
Space group C2/c (No. 15), 96 atoms in the conventional cell
Cell: a = 18.881 Å, b = 12.624 Å, c = 13.513 Å, β = 109.94 °
Ba ×8 at 0.0989 0.4949 0.6722
Ba ×8 at 0.6041 0.5029 0.6739
Ba ×8 at 0.1323 0.2477 0.9442
Sb ×8 at 0.7673 0.5289 0.5088
Sb ×8 at 0.9151 0.7744 0.5956
Se ×8 at 0.0517 0.2468 0.6822
Se ×8 at 0.1507 0.2487 0.6125
Se ×8 at 0.2485 0.3937 0.8593
Se ×8 at 0.7533 0.6048 0.8611
Se ×8 at 0.9150 0.5102 0.5857
Se ×8 at 0.4194 0.4814 0.5888
Se ×8 at 0.0544 0.7504 0.6309
Volume 378.5 Å³ per formula unit, formation energy -381 kcal/mol

BaSbTe3
Space group P2_12_12_1 (No. 19), 40 atoms in the conventional cell
Cell: a = 4.606 Å, b = 16.805 Å, c = 17.945 Å
Ba ×4 at 0.7608 0.0416 0.1684
Ba ×4 at 0.7686 0.8955 0.4057
Sb ×4 at 0.2818 0.7857 0.2006
Sb ×4 at 0.2212 0.1310 0.4734
Te ×4 at 0.2549 0.9728 0.5271
Te ×4 at 0.1908 0.7879 0.6931
Te ×4 at 0.7796 0.1733 0.5950
Te ×4 at 0.7009 0.2360 0.0617
Te ×4 at 0.7352 0.8974 0.8698
Te ×4 at 0.2352 0.0625 0.7707
Volume 173.6 Å³ per formula unit, formation energy -106 kcal/mol

BaZn2Sb2
Space group Pnma (No. 62), 20 atoms in the conventional cell
Cell: a = 10.482 Å, b = 4.479 Å, c = 11.567 Å
Ba ×4 at 0.7466 0.2500 0.8204
Zn ×4 at 0.4057 0.7500 0.4524
Zn ×4 at 0.9461 0.7500 0.6176
Sb ×4 at 0.6527 0.7500 0.0348
Sb ×4 at 0.5248 0.7500 0.6639
Volume 135.8 Å³ per formula unit, formation energy -79 kcal/mol


## BaMg14Sb polymorphs (±2 kcal/mol)

1) P-6m2, 399.0 Å³ per formula unit, energy above the lowest 16.9 kcal/mol; a = 6.595 Å, c = 10.596 Å
   Ba: 12 Mg at 3.30–3.43 Å
   Mg: 10 to 12 Mg at 3.14–3.45 Å, 0 to 2 Ba at 3.30–3.43 Å, 0 to 2 Sb at 3.15–3.30 Å
   Sb: 12 Mg at 3.15–3.30 Å
2) Amm2, 398.0 Å³ per formula unit, energy above the lowest 0.0 kcal/mol; a = 10.511 Å, b = 6.497 Å, c = 11.655 Å
   Ba: 2 Sb at 3.26 Å, 10 Mg at 3.34–3.42 Å
   Mg: 8 to 12 Mg at 3.10–3.44 Å, 0 to 1 Sb at 3.04–3.32 Å, 0 to 2 Ba at 3.34–3.42 Å
   Sb: 8 Mg at 3.04–3.32 Å, 2 Ba at 3.26 Å